Relaxed crystal structure (computed, machine-learned potential, ±1.2 kcal/mol per atom)

### HoNi4Al
Space group P-6m2 (No. 187), 6 atoms in the conventional cell
Cell: a = 5.017 Å, c = 3.857 Å
Ho ×1 at 0.6667 0.3333 0.0000
Al ×1 at 0.0000 0.0000 0.0000
Ni ×1 at 0.3333 0.6667 0.0000
Ni ×3 at 0.1686 0.3371 0.5000
Volume 84.1 Å³ per formula unit, formation energy -62 kcal/mol